Crystal structures (computed, ±0.03 eV/atom)

### LiBiP2O8
Space group P1 (No. 1), 36 atoms in the conventional cell
Cell: a = 7.455 Å, b = 8.439 Å, c = 8.445 Å, α = 60.03 °, β = 89.82 °, γ = 89.76 °
Li ×1 at 0.5158 0.3349 0.3339; neighbours 4 O at 1.93–2.47 Å
Li ×1 at 0.6059 0.0021 0.0006; neighbours 3 O at 2.08 Å
Li ×1 at 0.4777 0.6645 0.6661; neighbours 4 O at 1.95–2.47 Å
Bi ×1 at 0.0847 0.3330 0.3332; neighbours 6 O at 2.04–2.06 Å
Bi ×1 at 0.0062 0.9998 0.9999; neighbours 6 O at 2.06–2.12 Å
Bi ×1 at 0.9125 0.6671 0.6666; neighbours 6 O at 2.04–2.07 Å
P ×1 at 0.7634 0.6380 0.0454; neighbours 4 O at 1.47–1.57 Å
P ×1 at 0.7638 0.3179 0.6377; neighbours 4 O at 1.47–1.57 Å
P ×1 at 0.2305 0.9557 0.6828; neighbours 4 O at 1.47–1.57 Å
P ×1 at 0.7635 0.0458 0.3175; neighbours 4 O at 1.47–1.57 Å
P ×1 at 0.2307 0.6826 0.3600; neighbours 4 O at 1.47–1.57 Å
P ×1 at 0.2309 0.3596 0.9563; neighbours 4 O at 1.47–1.57 Å
O ×1 at 0.1879 0.7947 0.1503; neighbours 1 P at 1.57 Å, 1 Bi at 2.06 Å
O ×1 at 0.2592 0.4837 0.3950; neighbours 1 P at 1.57 Å, 1 Bi at 2.06 Å, 1 Li at 2.47 Å
O ×1 at 0.9455 0.5507 0.1353; neighbours 1 P at 1.55 Å, 1 Bi at 2.04 Å
O ×1 at 0.6072 0.5766 0.1678; neighbours 1 P at 1.47 Å, 1 Li at 1.93 Å
O ×1 at 0.6081 0.2577 0.5757; neighbours 1 P at 1.47 Å, 1 Li at 1.93 Å
O ×1 at 0.9461 0.3149 0.5507; neighbours 1 P at 1.55 Å, 1 Bi at 2.04 Å
O ×1 at 0.2588 0.3951 0.1196; neighbours 1 P at 1.57 Å, 1 Bi at 2.06 Å
O ×1 at 0.1881 0.0535 0.7953; neighbours 1 P at 1.57 Å, 1 Bi at 2.06 Å
O ×1 at 0.2590 0.1194 0.4843; neighbours 1 P at 1.57 Å, 1 Bi at 2.06 Å
O ×1 at 0.8021 0.8483 0.9610; neighbours 1 P at 1.57 Å, 1 Li at 2.09 Å, 1 Bi at 2.12 Å
O ×1 at 0.6076 0.1689 0.2571; neighbours 1 P at 1.47 Å, 1 Li at 1.94 Å
O ×1 at 0.9457 0.1348 0.3149; neighbours 1 P at 1.55 Å, 1 Bi at 2.04 Å
O ×1 at 0.0468 0.8627 0.6940; neighbours 1 P at 1.56 Å, 1 Bi at 2.04 Å
O ×1 at 0.3852 0.8314 0.7441; neighbours 1 P at 1.47 Å, 1 Li at 1.95 Å
O ×1 at 0.1876 0.1498 0.0543; neighbours 1 P at 1.57 Å, 1 Bi at 2.06 Å
O ×1 at 0.7352 0.8770 0.5123; neighbours 1 P at 1.56 Å, 1 Bi at 2.07 Å
O ×1 at 0.8023 0.9615 0.1913; neighbours 1 P at 1.57 Å, 1 Li at 2.08 Å, 1 Bi at 2.12 Å
O ×1 at 0.7358 0.6115 0.8769; neighbours 1 P at 1.56 Å, 1 Bi at 2.07 Å
O ×1 at 0.0474 0.6942 0.4433; neighbours 1 P at 1.56 Å, 1 Bi at 2.04 Å
O ×1 at 0.3858 0.7438 0.4215; neighbours 1 P at 1.47 Å, 1 Li at 1.95 Å
O ×1 at 0.3868 0.4197 0.8338; neighbours 1 P at 1.47 Å, 1 Li at 1.95 Å
O ×1 at 0.0482 0.4437 0.8614; neighbours 1 P at 1.56 Å, 1 Bi at 2.04 Å
O ×1 at 0.7353 0.5130 0.6116; neighbours 1 P at 1.56 Å, 1 Bi at 2.07 Å, 1 Li at 2.47 Å
O ×1 at 0.8025 0.1920 0.8479; neighbours 1 P at 1.57 Å, 1 Li at 2.08 Å, 1 Bi at 2.12 Å
Volume 153.4 Å³ per formula unit, formation energy −1.927 eV/atom

---

### Li3Bi3P4O16
Space group C2/c (No. 15), 104 atoms in the conventional cell
Cell: a = 17.532 Å, b = 6.464 Å, c = 10.793 Å, β = 92.78 °
Li ×8 at 0.3402 0.9619 0.2401; neighbours 6 O at 1.96–2.27 Å
Li ×4 at 0.2500 0.7500 0.0000; neighbours 6 O at 1.96–2.37 Å
Bi ×8 at 0.3565 0.6946 0.4804; neighbours 8 O at 2.17–2.89 Å
Bi ×4 at 0.0000 0.6545 0.2500; neighbours 8 O at 2.22–2.68 Å
P ×8 at 0.4380 0.1978 0.5150; neighbours 4 O at 1.52–1.55 Å
P ×8 at 0.3070 0.4566 0.2452; neighbours 4 O at 1.53–1.57 Å
O ×8 at 0.0155 0.7914 0.4838; neighbours 1 P at 1.54 Å, 2 Bi at 2.26–2.68 Å
O ×8 at 0.4355 0.9169 0.1399; neighbours 1 P at 1.54 Å, 1 Li at 2.06 Å, 1 Bi at 2.22 Å
O ×8 at 0.4167 0.0440 0.4087; neighbours 1 P at 1.55 Å, 1 Li at 2.27 Å, 2 Bi at 2.41–2.63 Å
O ×8 at 0.3782 0.3684 0.5161; neighbours 1 P at 1.52 Å, 1 Bi at 2.17 Å, 1 Li at 2.37 Å
O ×8 at 0.3616 0.2760 0.2183; neighbours 1 P at 1.55 Å, 1 Li at 2.08 Å, 2 Bi at 2.56 Å
O ×8 at 0.3588 0.6480 0.2790; neighbours 1 P at 1.57 Å, 1 Li at 2.09 Å, 1 Bi at 2.20 Å
O ×8 at 0.2452 0.9799 0.3725; neighbours 1 P at 1.54 Å, 2 Li at 2.22–2.25 Å, 2 Bi at 2.69–2.89 Å
O ×8 at 0.2432 0.9343 0.1433; neighbours 1 P at 1.53 Å, 2 Li at 1.96 Å, 1 Bi at 2.73 Å
Volume 305.4 Å³ per formula unit, formation energy −2.185 eV/atom